QBN2 in R-3c (No. 167): Q = Pr, Nd, Sm, Eu and Gd (calculated, machine-learned potential, ±0.05 eV/atom)

compound: PrBN2, NdBN2, SmBN2, EuBN2, GdBN2
a (Å): 12.072, 12.023, 11.926, 11.890, 11.872
c (Å): 6.960, 6.892, 6.785, 6.761, 6.685
volume per formula unit (Å³): 48.8, 47.9, 46.4, 46.0, 45.3
Q–N distance (Å): 2.49, 2.48, 2.44, 2.43, 2.42
formation energy (eV/atom): -1.473, -1.487, -1.502, -1.288, -1.530

X2EuSe4 in Pnma (No. 62): X = Tb, Dy, Ho, Er, Tm and Lu (±3 kJ/mol per atom)

| compound | a (Å) | b (Å) | c (Å) | volume per formula unit (Å³) | X–Se distance (Å) | formation energy from the elements (kJ/mol) |
| --- | --- | --- | --- | --- | --- | --- |
| Tb2EuSe4 | 12.358 | 4.121 | 14.881 | 189.5 | 2.79 | -1507 |
| Dy2EuSe4 | 12.358 | 4.121 | 14.837 | 188.9 | 2.78 | -1520 |
| Ho2EuSe4 | 12.356 | 4.107 | 14.788 | 187.6 | 2.77 | -1523 |
| Er2EuSe4 | 12.355 | 4.092 | 14.745 | 186.4 | 2.77 | -1527 |
| Tm2EuSe4 | 12.344 | 4.075 | 14.705 | 184.9 | 2.76 | -1514 |
| Lu2EuSe4 | 12.326 | 4.031 | 14.604 | 181.4 | 2.74 | -1504 |

XCrO4 in Fddd (No. 70): X = Pr, Nd, Sm and Eu (±0.03 eV per atom)

{"compound": "PrCrO4", "a (Å)": "6.406", "b (Å)": "10.200", "c (Å)": "10.461", "volume per formula unit (Å³)": "85.4", "formation energy (eV per formula unit)": "-16.33"}
{"compound": "NdCrO4", "a (Å)": "6.377", "b (Å)": "10.152", "c (Å)": "10.417", "volume per formula unit (Å³)": "84.3", "formation energy (eV per formula unit)": "-16.36"}
{"compound": "SmCrO4", "a (Å)": "6.327", "b (Å)": "10.074", "c (Å)": "10.333", "volume per formula unit (Å³)": "82.3", "formation energy (eV per formula unit)": "-16.33"}
{"compound": "EuCrO4", "a (Å)": "6.309", "b (Å)": "10.057", "c (Å)": "10.292", "volume per formula unit (Å³)": "81.6", "formation energy (eV per formula unit)": "-15.42"}